## Mixtures of solids and their lowest-energy products at 0 K (calculated)

NdN + Ho = Nd + HoN   −0.67 ± 0.3 eV
AcCl3 + Mg: no products of lower energy found
3 Li2O + 2 Pm = 6 Li + Pm2O3   −0.33 ± 0.2 eV